Mixtures of solids and their lowest-energy products at 0 K (computed, machine-learned potential)

LuI3 + Ni: no products of lower energy found
SnF2 + PdF2 -> Pd + SnF4   -49 ± 3 kcal/mol
Zr3N4 + SmN: no products of lower energy found
Cr2O3 + 2 Sc -> 2 Cr + Sc2O3   -189 ± 3 kcal/mol
RuCl3 + SnCl4: no products of lower energy found
Li2Te + EuTe: no products of lower energy found

* * *

4 GeO2 + 8 Bi2O3 = Bi12GeO20 + Bi4Ge3O12   -179 ± 60 kJ/mol
RuSe2 + Zr = Ru + ZrSe2   -278 ± 15 kJ/mol

* * *

Rb2Te + Pb: no products of lower energy found
3 PtCl2 + 2 Tb ⟶ 3 Pt + 2 TbCl3   -389 ± 5 kcal/mol
PbS + BeS: no products of lower energy found

* * *

5 WO3 + 12 Rb = 2 W + 3 Rb4WO5   −421 ± 15 kcal/mol
EuS + Np: no products of lower energy found

* * *

In2Se3 + 3 P2Se5 -> 6 Se + 3 PSe + In2P3Se9
Formation energies (kcal/mol): In2Se3 -76; P2Se5 -6; Se 0; PSe -4; In2P3Se9 -109.
ΔE = 6×(0) + 3×(-4) + 1×(-109) − 1×(-76) − 3×(-6) = -27 ± 20 kcal/mol

PmN + DyN: no products of lower energy found

MoF6 + TiF4: no products of lower energy found

3 P2Se5 + 10 Sm -> 6 P + 5 Sm2Se3
Formation energies (kcal/mol): P2Se5 -6.2; Sm 0.0; P 0.0; Sm2Se3 -250.9.
ΔE = 6×(0.0) + 5×(-250.9) − 3×(-6.2) − 10×(0.0) ≈ -1236 ± 30 kcal/mol

* * *

SnCl4 + FeCl3: no products of lower energy found

Rh2O3 + 2 Ce → 2 Rh + Ce2O3
Formation energies (kcal/mol): Rh2O3 -99; Ce 0; Rh 0; Ce2O3 -433.
ΔE = 2×(0) + 1×(-433) − 1×(-99) − 2×(0) = -334 ± 3 kcal/mol

ThO2 + Ga2O3: no products of lower energy found